Relaxed crystal structures (calculated, from a machine-learned potential, ±1.2 kcal/mol per atom)

### Dy2CdIn
Space group Fm-3m (No. 225), 16 atoms in the conventional cell
Cell: a = 7.407 Å
Dy ×8 at 0.7500 0.7500 0.2500
Cd ×4 at 0.0000 0.0000 0.0000
In ×4 at 0.0000 0.0000 0.5000
Volume 101.6 Å³ per formula unit, formation energy -46 kcal/mol

### DyLuCd2
Space group Fm-3m (No. 225), 16 atoms in the conventional cell
Cell: a = 7.329 Å
Dy ×4 at 0.0000 0.0000 0.0000
Lu ×4 at 0.0000 0.5000 0.0000
Cd ×8 at 0.2500 0.2500 0.2500
Volume 98.4 Å³ per formula unit, formation energy -32 kcal/mol

### MgDyCd2
Space group Fm-3m (No. 225), 16 atoms in the conventional cell
Cell: a = 7.112 Å
Dy ×4 at 0.0000 0.5000 0.5000
Mg ×4 at 0.0000 0.5000 0.0000
Cd ×8 at 0.2500 0.2500 0.2500
Volume 89.9 Å³ per formula unit, formation energy -29 kcal/mol

### Dy4NiCd
Space group F-43m (No. 216), 96 atoms in the conventional cell
Cell: a = 13.370 Å
Dy ×16 at 0.4010 0.9010 0.4010
Dy ×24 at 0.5612 0.7500 0.2500
Dy ×24 at 0.1856 0.0000 0.5000
Cd ×16 at 0.6698 0.6698 0.6698
Ni ×16 at 0.1076 0.6076 0.6076
Volume 149.4 Å³ per formula unit, formation energy -42 kcal/mol

### Dy4PdCd
Space group F-43m (No. 216), 96 atoms in the conventional cell
Cell: a = 13.544 Å
Dy ×16 at 0.8546 0.3546 0.3546
Dy ×24 at 0.1893 0.5000 0.0000
Dy ×24 at 0.0660 0.2500 0.2500
Cd ×16 at 0.5811 0.5811 0.0811
Pd ×16 at 0.6449 0.6449 0.6449
Volume 155.3 Å³ per formula unit, formation energy -63 kcal/mol

### Dy4PtCd
Space group F-43m (No. 216), 96 atoms in the conventional cell
Cell: a = 13.550 Å
Dy ×16 at 0.1026 0.6026 0.1026
Dy ×24 at 0.9400 0.2500 0.7500
Dy ×24 at 0.3146 0.5000 0.0000
Cd ×16 at 0.3307 0.3307 0.8307
Pt ×16 at 0.8932 0.3932 0.8932
Volume 155.5 Å³ per formula unit, formation energy -83 kcal/mol

### Dy4RhCd
Space group F-43m (No. 216), 96 atoms in the conventional cell
Cell: a = 13.456 Å
Dy ×24 at 0.2500 0.9358 0.7500
Dy ×16 at 0.8498 0.6502 0.6502
Dy ×24 at 0.3105 0.0000 0.0000
Cd ×16 at 0.4197 0.5803 0.9197
Rh ×16 at 0.6419 0.6419 0.6419
Volume 152.3 Å³ per formula unit, formation energy -66 kcal/mol

### CdDy4Se7
Space group Cm (No. 8), 24 atoms in the conventional cell
Cell: a = 13.139 Å, b = 3.970 Å, c = 11.981 Å, β = 105.73 °
Dy ×2 at 0.3003 0.0000 0.1916
Dy ×2 at 0.1840 0.5000 0.7904
Dy ×2 at 0.4940 0.5000 0.0038
Dy ×2 at 0.3886 0.5000 0.5690
Cd ×2 at 0.1192 0.0000 0.4225
Se ×2 at 0.2640 0.0000 0.6443
Se ×2 at 0.2425 0.5000 0.3480
Se ×2 at 0.1557 0.5000 0.0454
Se ×2 at 0.3338 0.0000 0.9456
Se ×2 at 0.4613 0.5000 0.2230
Se ×2 at 0.0330 0.0000 0.7880
Se ×2 at 0.0238 0.5000 0.5285
Volume 300.8 Å³ per formula unit, formation energy -525 kcal/mol

* * *

Relaxed crystal structure (±0.03 eV per atom)

Dy2CdTe4
Space group Fd-3m (No. 227), 56 atoms in the conventional cell, origin choice 2
Cell: a = 12.461 Å
Dy ×16 at 0.0000 0.7500 0.2500; neighbours 6 Te at 3.05 Å, 6 Dy at 4.41 Å
Cd ×8 at 0.6250 0.6250 0.1250; neighbours 4 Te at 2.81 Å
Te ×32 at 0.7552 0.9948 0.4948; neighbours 1 Cd at 2.81 Å, 3 Dy at 3.05 Å
Volume 241.8 Å³ per formula unit, formation energy -9.20 eV per formula unit